## Relaxed crystal structures (calculated, machine-learned potential, ±3 kJ/mol per atom)

### Ba2SmTaO6
Space group Fm-3m (No. 225), 40 atoms in the conventional cell
Cell: a = 8.515 Å
Ba ×8 at 0.2500 0.7500 0.2500
Sm ×4 at 0.0000 0.0000 0.5000
Ta ×4 at 0.5000 0.0000 0.5000
O ×24 at 0.5000 0.7333 0.0000
Volume 154.4 Å³ per formula unit, formation energy -3342 kJ/mol

### MgLu2S4
Space group Pnma (No. 62), 28 atoms in the conventional cell
Cell: a = 13.147 Å, b = 7.667 Å, c = 6.414 Å
Lu ×4 at 0.5000 0.0000 0.0000
Lu ×4 at 0.7319 0.7500 0.4935
Mg ×4 at 0.5971 0.2500 0.4209
S ×8 at 0.6709 0.0051 0.2325
S ×4 at 0.5711 0.7500 0.7457
S ×4 at 0.5901 0.2500 0.7894
Volume 161.6 Å³ per formula unit, formation energy -1454 kJ/mol